Solid-state reactions, energies at 0 K (calculated, from a machine-learned potential)

3 BeCl2 + Gd2Te3 ⟶ 3 BeTe + 2 GdCl3   −15 ± 10 kcal/mol
2 KF + ZnSe ⟶ K2Se + ZnF2   41 ± 4 kcal/mol
Ag2O + CdSe ⟶ Ag2Se + CdO   −28 ± 3 kcal/mol
Ga2O3 + Nd2Te3 ⟶ Ga2Te3 + Nd2O3   −18 ± 7 kcal/mol
Ca3N2 + 2 ScBr3 ⟶ 3 CaBr2 + 2 ScN   −242 ± 10 kcal/mol
6 RbBr + Ga2Se3 ⟶ 3 Rb2Se + 2 GaBr3   205 ± 12 kcal/mol
Na3N + LuF3 ⟶ 3 NaF + LuN   −122 ± 6 kcal/mol
K2O + ZnTe ⟶ K2Te + ZnO   −55 ± 3 kcal/mol
LiBr + RbCl ⟶ LiCl + RbBr   −4 ± 0.7 kcal/mol
2 Gd2O3 + 3 HfS2 ⟶ 2 Gd2S3 + 3 HfO2   −108 ± 10 kcal/mol

* * *

Mixtures of solids and their lowest-energy products at 0 K

BeCl2 + Sn: no products of lower energy found
5 MoF6 + 6 V -> Mo + 4 MoF3 + 6 VF3   -30.14 ± 0.8 eV
YF3 + CF4: no products of lower energy found
HF + NbF5: no products of lower energy found